## Crystal structure (calculated, machine-learned potential, ±0.007 eV/atom)

As
Space group Cmce (No. 64), 8 atoms in the conventional cell
Cell: a = 3.652 Å, b = 10.871 Å, c = 4.532 Å
As ×8 at 0.0000 0.3897 0.0652; neighbours 3 As at 2.47 Å
Volume 22.5 Å³ per formula unit, formation energy 0.004 eV/atom